## Li2Fe3SnO8 polymorphs (computed, ±9 kJ/mol)

1) Cm, 143.2 Å³ per formula unit, energy above the lowest 0.0 kJ/mol; a = 10.149 Å, b = 5.881 Å, c = 9.595 Å, β = 90.4 °
   Li: 4 O at 1.77–2.05 Å
   Fe: 6 O at 1.86–2.07 Å
   Sn: 6 O at 2.01–2.16 Å
   O: 1 Li at 1.77–2.05 Å, 2 to 3 Fe at 1.86–2.07 Å, 0 to 1 Sn at 2.01–2.16 Å

2) P2_1, 146.6 Å³ per formula unit, energy above the lowest 91.6 kJ/mol; a = 8.373 Å, b = 8.352 Å, c = 8.385 Å, β = 90.3 °
   Li: 4 to 6 O at 1.89–2.16 Å
   Fe: 6 O at 1.76–2.19 Å
   Sn: 4 O at 1.94–1.98 Å
   O: 2 to 3 Fe at 1.76–2.19 Å, 0 to 2 Li at 1.89–2.16 Å, 0 to 1 Sn at 1.94–1.98 Å

3) C2/c, 150.2 Å³ per formula unit, energy above the lowest 35.4 kJ/mol; a = 10.499 Å, b = 5.909 Å, c = 10.200 Å, β = 108.3 °
   Li: 4 O at 1.93–2.13 Å
   Fe: 6 O at 1.86–2.10 Å
   Sn: 6 O at 2.04–2.09 Å
   O: 2 to 3 Fe at 1.86–2.10 Å, 1 Li at 1.93–2.13 Å, 0 to 1 Sn at 2.04–2.09 Å

4) P-1, 149.5 Å³ per formula unit, energy above the lowest 34.0 kJ/mol; a = 5.882 Å, b = 6.039 Å, c = 8.423 Å, α = 88.4 °, β = 89.5 °, γ = 89.9 °
   Li: 4 O at 1.89–2.13 Å
   Fe: 6 O at 1.86–2.07 Å
   Sn: 6 O at 2.04–2.09 Å
   O: 2 to 3 Fe at 1.86–2.07 Å, 1 Li at 1.89–2.13 Å, 0 to 1 Sn at 2.04–2.09 Å

## Li2Fe3TiO8 polymorphs (±7 meV/atom)

A) P-1, 143.5 Å³ per formula unit, energy above the lowest 8 meV/atom; a = 5.857 Å, b = 5.859 Å, c = 10.169 Å, α = 73.6 °, β = 73.9 °, γ = 60.4 °
   Li: 4 O at 1.93–2.02 Å
   Ti: 6 O at 1.93–2.00 Å
   Fe: 6 O at 1.86–2.10 Å
   O: 2 to 3 Fe at 1.86–2.10 Å, 1 Li at 1.93–2.02 Å, 0 to 1 Ti at 1.93–2.00 Å
B) C2, 143.7 Å³ per formula unit, energy above the lowest 3 meV/atom; a = 11.693 Å, b = 11.657 Å, c = 8.433 Å, β = 90.1 °
   Li: 4 O at 1.92–2.03 Å
   Ti: 6 O at 1.89–2.06 Å
   Fe: 6 O at 1.85–2.09 Å
   O: 0 to 1 Ti at 1.89–2.06 Å, 1 Li at 1.92–2.03 Å, 2 to 3 Fe at 1.85–2.09 Å
C) R-3m, 143.4 Å³ per formula unit, energy above the lowest 14 meV/atom; a = 5.873 Å, c = 14.401 Å
   Li: 4 O at 1.97 Å
   Ti: 6 O at 1.96 Å
   Fe: 6 O at 1.97–2.00 Å
   O: 2 to 3 Fe at 1.97–2.00 Å, 1 Li at 1.97 Å, 0 to 1 Ti at 1.96 Å
D) P-1, 143.3 Å³ per formula unit, energy above the lowest 0 meV/atom; a = 5.862 Å, b = 5.894 Å, c = 8.298 Å, α = 90.1 °, β = 90.5 °, γ = 90.3 °
   Li: 4 O at 1.90–2.02 Å
   Ti: 6 O at 1.90–2.04 Å
   Fe: 6 O at 1.87–2.07 Å
   O: 2 to 3 Fe at 1.87–2.07 Å, 1 Li at 1.90–2.02 Å, 0 to 1 Ti at 1.90–2.04 Å
E) P1, 143.0 Å³ per formula unit, energy above the lowest 3 meV/atom; a = 8.209 Å, b = 8.272 Å, c = 8.425 Å, α = 90.1 °, β = 90.2 °, γ = 90.0 °
   Li: 4 O at 1.92–2.00 Å
   Ti: 6 O at 1.88–2.07 Å
   Fe: 6 O at 1.86–2.10 Å
   O: 2 to 3 Fe at 1.86–2.10 Å, 1 Li at 1.92–2.00 Å, 0 to 1 Ti at 1.88–2.07 Å
F) C2/m, 143.4 Å³ per formula unit, energy above the lowest 3 meV/atom; a = 10.137 Å, b = 5.892 Å, c = 10.210 Å, β = 109.9 °
   Li: 4 O at 1.92–2.03 Å
   Ti: 6 O at 1.90–2.04 Å
   Fe: 6 O at 1.88–2.04 Å
   O: 2 to 3 Fe at 1.88–2.04 Å, 1 Li at 1.92–2.03 Å, 0 to 1 Ti at 1.90–2.04 Å

## Li2Fe5P4O16 polymorphs (±4 kcal/mol)

a) P-1, 309.3 Å³ per formula unit, relative energy 0.0 kcal/mol; a = 5.123 Å, b = 8.042 Å, c = 8.412 Å, α = 67.2 °, β = 88.8 °, γ = 76.2 °
   Li: 4 O at 1.94–2.24 Å
   Fe: 5 to 6 O at 1.91–2.19 Å
   P: 4 O at 1.51–1.56 Å
   O: 1 P at 1.51–1.56 Å, 0 to 1 Li at 1.94–2.24 Å, 1 to 2 Fe at 1.91–2.19 Å
b) P-1, 296.8 Å³ per formula unit, relative energy 4.5 kcal/mol; a = 5.152 Å, b = 7.842 Å, c = 7.881 Å, α = 107.6 °, β = 92.9 °, γ = 100.2 °
   Li: 3 O at 2.00–2.16 Å
   Fe: 6 O at 1.95–2.47 Å
   P: 4 O at 1.51–1.57 Å
   O: 1 P at 1.51–1.57 Å, 0 to 1 Li at 2.00–2.16 Å, 1 to 2 Fe at 1.95–2.47 Å